Crystal structures (computed, machine-learned potential, ±0.7 kcal/mol per atom)

Li3Fe8B8O24
Space group P1 (No. 1), 43 atoms in the conventional cell
Cell: a = 5.149 Å, b = 5.171 Å, c = 19.679 Å, α = 89.46 °, β = 89.12 °, γ = 60.70 °
Li ×1 at 0.6743 0.3552 0.6729; neighbours 4 O at 1.87–2.05 Å
Li ×1 at 0.6531 0.3153 0.9274; neighbours 4 O at 1.86–2.11 Å
Li ×1 at 0.3384 0.6678 0.5488; neighbours 4 O at 1.93–2.06 Å
Fe ×1 at 0.0158 0.3153 0.8117; neighbours 5 O at 1.87–2.07 Å
Fe ×1 at 0.9957 0.3284 0.3100; neighbours 5 O at 1.83–2.07 Å
Fe ×1 at 0.3188 0.9739 0.9365; neighbours 5 O at 1.91–2.14 Å
Fe ×1 at 0.3266 0.0114 0.4340; neighbours 5 O at 1.88–2.09 Å
Fe ×1 at 0.6789 0.0081 0.5602; neighbours 5 O at 1.95–2.19 Å
Fe ×1 at 0.6715 0.9932 0.0595; neighbours 5 O at 1.85–2.08 Å
Fe ×1 at 0.0102 0.6831 0.6881; neighbours 5 O at 1.93–2.18 Å
Fe ×1 at 0.0003 0.6743 0.1835; neighbours 5 O at 1.83–2.04 Å
B ×1 at 0.0005 0.6441 0.9356; neighbours 3 O at 1.34–1.39 Å
B ×1 at 0.0007 0.6712 0.4371; neighbours 3 O at 1.36–1.39 Å
B ×1 at 0.6744 0.9819 0.8140; neighbours 3 O at 1.36–1.38 Å
B ×1 at 0.6577 0.9956 0.3109; neighbours 3 O at 1.34–1.40 Å
B ×1 at 0.3419 0.0067 0.6862; neighbours 3 O at 1.36–1.40 Å
B ×1 at 0.3400 0.0056 0.1840; neighbours 3 O at 1.34–1.39 Å
B ×1 at 0.0012 0.3481 0.5619; neighbours 3 O at 1.36–1.39 Å
B ×1 at 0.9982 0.3305 0.0586; neighbours 3 O at 1.35–1.39 Å
O ×1 at 0.9043 0.7173 0.7906; neighbours 1 B at 1.38 Å, 2 Fe at 1.91–2.07 Å
O ×1 at 0.8749 0.7311 0.2831; neighbours 1 B at 1.39 Å, 2 Fe at 1.93–2.03 Å
O ×1 at 0.7423 0.8981 0.9563; neighbours 1 B at 1.39 Å, 1 Li at 2.05 Å, 2 Fe at 2.06–2.08 Å
O ×1 at 0.9762 0.4001 0.9147; neighbours 1 B at 1.39 Å, 1 Li at 1.93 Å, 2 Fe at 2.06–2.09 Å
O ×1 at 0.7260 0.8996 0.4566; neighbours 1 B at 1.38 Å, 2 Fe at 1.90–2.10 Å
O ×1 at 0.0176 0.4141 0.4118; neighbours 1 B at 1.39 Å, 2 Fe at 1.95–2.07 Å
O ×1 at 0.4045 0.0006 0.8306; neighbours 1 B at 1.38 Å, 2 Fe at 1.90–2.14 Å
O ×1 at 0.7354 0.3522 0.5696; neighbours 1 B at 1.36 Å, 2 Li at 1.94–2.05 Å, 1 Fe at 1.95 Å
O ×1 at 0.3953 0.0036 0.3337; neighbours 1 B at 1.40 Å, 2 Fe at 1.98–2.00 Å
O ×1 at 0.7523 0.3035 0.0518; neighbours 1 B at 1.35 Å, 1 Fe at 1.85 Å
O ×1 at 0.7101 0.2226 0.8225; neighbours 1 B at 1.36 Å, 1 Fe at 1.87 Å, 1 Li at 2.11 Å
O ×1 at 0.6985 0.2310 0.3165; neighbours 1 B at 1.34 Å, 1 Fe at 1.83 Å
O ×1 at 0.3518 0.7412 0.6795; neighbours 1 B at 1.36 Å, 1 Li at 1.87 Å, 1 Fe at 1.93 Å
O ×1 at 0.2986 0.7703 0.1796; neighbours 1 B at 1.34 Å, 1 Fe at 1.83 Å
O ×1 at 0.2670 0.6323 0.9357; neighbours 1 B at 1.34 Å, 1 Li at 1.86 Å, 1 Fe at 1.91 Å
O ×1 at 0.5891 0.0343 0.6698; neighbours 1 B at 1.38 Å, 1 Li at 1.91 Å, 2 Fe at 2.07–2.19 Å
O ×1 at 0.2489 0.6953 0.4465; neighbours 1 B at 1.36 Å, 1 Fe at 1.88 Å, 1 Li at 2.06 Å
O ×1 at 0.6008 0.9983 0.1613; neighbours 1 B at 1.39 Å, 2 Fe at 1.97–2.03 Å
O ×1 at 0.0221 0.5949 0.5796; neighbours 1 B at 1.38 Å, 1 Li at 1.93 Å, 2 Fe at 2.04–2.18 Å
O ×1 at 0.9810 0.5897 0.0833; neighbours 1 B at 1.39 Å, 2 Fe at 1.97–2.04 Å
O ×1 at 0.2530 0.0968 0.5381; neighbours 1 B at 1.39 Å, 1 Li at 2.05 Å, 2 Fe at 2.06–2.09 Å
O ×1 at 0.2723 0.1042 0.0380; neighbours 1 B at 1.38 Å, 2 Fe at 1.90–2.09 Å
O ×1 at 0.0781 0.2568 0.7076; neighbours 1 B at 1.40 Å, 1 Li at 2.01 Å, 2 Fe at 2.07–2.09 Å
O ×1 at 0.1214 0.2716 0.2117; neighbours 1 B at 1.39 Å, 2 Fe at 1.94–2.01 Å
Volume 456.9 Å³ per formula unit, formation energy −2144 kcal/mol

Li11Fe12B12O36
Space group P1 (No. 1), 71 atoms in the conventional cell
Cell: a = 8.636 Å, b = 8.700 Å, c = 9.978 Å, α = 98.34 °, β = 99.73 °, γ = 107.04 °
Li: neighbours 4 O at 1.89–2.02 Å
Fe: neighbours 5 O at 1.86–2.26 Å
B: neighbours 3 O at 1.35–1.40 Å
O: neighbours 1 B at 1.35–1.40 Å, 1 to 2 Fe at 1.86–2.26 Å, 0 to 2 Li at 1.89–2.02 Å
Volume 691.2 Å³ per formula unit, formation energy −3647 kcal/mol

LiFeB2O5
Space group P2_1/c (No. 14), 36 atoms in the conventional cell
Cell: a = 6.802 Å, b = 9.471 Å, c = 5.539 Å, β = 107.02 °
Li ×4 at 0.7009 0.5494 0.1716; neighbours 5 O at 2.04–2.45 Å
Fe ×4 at 0.7463 0.1733 0.2994; neighbours 6 O at 1.94–2.05 Å
B ×4 at 0.5959 0.8822 0.1536; neighbours 3 O at 1.36–1.39 Å
B ×4 at 0.9589 0.9213 0.2171; neighbours 3 O at 1.35–1.40 Å
O ×4 at 0.5644 0.2917 0.4445; neighbours 1 B at 1.37 Å, 2 Fe at 2.00–2.02 Å
O ×4 at 0.5805 0.9963 0.2952; neighbours 1 B at 1.36 Å, 1 Fe at 2.02 Å, 2 Li at 2.04 Å
O ×4 at 0.7767 0.8501 0.0969; neighbours 2 B at 1.39 Å, 1 Li at 2.45 Å
O ×4 at 0.8644 0.3451 0.1840; neighbours 1 B at 1.37 Å, 2 Fe at 2.00–2.05 Å, 1 Li at 2.22 Å
O ×4 at 0.9698 0.0629 0.2433; neighbours 1 B at 1.35 Å, 1 Fe at 1.94 Å, 1 Li at 2.15 Å
Volume 85.3 Å³ per formula unit, formation energy −494 kcal/mol

LiFe2B2O6
Space group Pc (No. 7), 44 atoms in the conventional cell
Cell: a = 5.174 Å, b = 8.782 Å, c = 10.154 Å, β = 90.96 °
Li ×2 at 0.3427 0.9914 0.8345; neighbours 4 O at 1.89–2.04 Å
Li ×2 at 0.6579 0.9969 0.0840; neighbours 4 O at 1.93–2.03 Å
Fe ×2 at 0.1487 0.8253 0.1189; neighbours 5 O at 1.96–2.29 Å
Fe ×2 at 0.8508 0.8225 0.3701; neighbours 5 O at 1.96–2.29 Å
Fe ×2 at 0.3296 0.6581 0.8666; neighbours 5 O at 1.83–2.06 Å
Fe ×2 at 0.6666 0.6598 0.6261; neighbours 5 O at 1.83–2.05 Å
B ×2 at 0.1727 0.8313 0.6308; neighbours 3 O at 1.36–1.39 Å
B ×2 at 0.3382 0.6740 0.3778; neighbours 3 O at 1.34–1.39 Å
B ×2 at 0.8229 0.8362 0.8683; neighbours 3 O at 1.36–1.39 Å
B ×2 at 0.6580 0.6741 0.1164; neighbours 3 O at 1.34–1.40 Å
O ×2 at 0.3070 0.9649 0.6351; neighbours 1 B at 1.36 Å, 2 Li at 1.93–2.04 Å, 1 Fe at 2.02 Å
O ×2 at 0.0872 0.8295 0.8954; neighbours 1 B at 1.39 Å, 2 Fe at 1.98–2.29 Å, 1 Li at 2.04 Å
O ×2 at 0.6905 0.9676 0.8905; neighbours 1 B at 1.36 Å, 2 Li at 1.89–1.99 Å, 1 Fe at 2.03 Å
O ×2 at 0.2199 0.8059 0.3303; neighbours 1 B at 1.39 Å, 1 Li at 1.89 Å, 2 Fe at 1.96–2.18 Å
O ×2 at 0.2963 0.6969 0.6673; neighbours 1 B at 1.39 Å, 2 Fe at 1.99–2.06 Å
O ×2 at 0.7791 0.8077 0.1600; neighbours 1 B at 1.40 Å, 1 Li at 1.93 Å, 2 Fe at 1.97–2.16 Å
O ×2 at 0.9136 0.8278 0.5938; neighbours 1 B at 1.39 Å, 2 Fe at 1.98–2.29 Å, 1 Li at 2.03 Å
O ×2 at 0.4211 0.6903 0.0537; neighbours 1 B at 1.38 Å, 2 Fe at 1.96 Å
O ×2 at 0.2190 0.5393 0.3630; neighbours 1 B at 1.34 Å, 1 Fe at 1.83 Å
O ×2 at 0.5773 0.6895 0.4385; neighbours 1 B at 1.38 Å, 2 Fe at 1.97 Å
O ×2 at 0.6947 0.7072 0.8234; neighbours 1 B at 1.39 Å, 2 Fe at 1.99–2.05 Å
O ×2 at 0.7724 0.5389 0.1361; neighbours 1 B at 1.34 Å, 1 Fe at 1.83 Å
Volume 115.3 Å³ per formula unit, formation energy −552 kcal/mol

Li5Fe8B8O24
Space group P1 (No. 1), 45 atoms in the conventional cell
Cell: a = 5.164 Å, b = 8.828 Å, c = 10.098 Å, α = 89.22 °, β = 88.85 °, γ = 89.30 °
Li ×1 at 0.6624 0.9877 0.8347; neighbours 4 O at 1.87–2.05 Å
Li ×1 at 0.3483 0.9912 0.0897; neighbours 4 O at 1.92–2.08 Å
Li ×1 at 0.1645 0.4916 0.8484; neighbours 4 O at 1.87–2.03 Å
Li ×1 at 0.6615 0.0075 0.3342; neighbours 4 O at 1.89–2.05 Å
Li ×1 at 0.3439 0.0102 0.5823; neighbours 4 O at 1.92–2.01 Å
Fe ×1 at 0.8461 0.8153 0.1206; neighbours 5 O at 1.91–2.25 Å
Fe ×1 at 0.1513 0.8265 0.3724; neighbours 5 O at 1.96–2.27 Å
Fe ×1 at 0.6742 0.6549 0.8708; neighbours 5 O at 1.92–2.15 Å
Fe ×1 at 0.3508 0.6678 0.6274; neighbours 5 O at 1.88–2.07 Å
Fe ×1 at 0.6639 0.3416 0.3592; neighbours 5 O at 1.82–2.08 Å
Fe ×1 at 0.8476 0.1766 0.6180; neighbours 5 O at 1.96–2.30 Å
Fe ×1 at 0.3247 0.3433 0.1191; neighbours 5 O at 1.85–2.05 Å
Fe ×1 at 0.1503 0.1608 0.8714; neighbours 5 O at 1.97–2.21 Å
B ×1 at 0.8351 0.8369 0.6290; neighbours 3 O at 1.37–1.39 Å
B ×1 at 0.6623 0.6699 0.3783; neighbours 3 O at 1.34–1.39 Å
B ×1 at 0.1701 0.8340 0.8719; neighbours 3 O at 1.37–1.39 Å
B ×1 at 0.3352 0.6715 0.1177; neighbours 3 O at 1.36–1.40 Å
B ×1 at 0.6648 0.3267 0.8756; neighbours 3 O at 1.34–1.40 Å
B ×1 at 0.3456 0.3296 0.6211; neighbours 3 O at 1.35–1.40 Å
B ×1 at 0.8261 0.1661 0.1259; neighbours 3 O at 1.36–1.40 Å
B ×1 at 0.1743 0.1667 0.3640; neighbours 3 O at 1.36–1.39 Å
O ×1 at 0.6958 0.9696 0.6324; neighbours 1 B at 1.37 Å, 2 Li at 1.92–2.05 Å, 1 Fe at 2.00 Å
O ×1 at 0.9093 0.8390 0.9000; neighbours 1 B at 1.37 Å, 1 Li at 1.94 Å, 2 Fe at 2.07–2.25 Å
O ×1 at 0.3184 0.9602 0.8913; neighbours 1 B at 1.38 Å, 2 Li at 1.87–2.04 Å, 1 Fe at 1.97 Å
O ×1 at 0.7803 0.8039 0.3390; neighbours 1 B at 1.39 Å, 1 Li at 1.89 Å, 2 Fe at 1.96–2.23 Å
O ×1 at 0.7121 0.7033 0.6620; neighbours 1 B at 1.38 Å, 2 Fe at 1.93–2.15 Å
O ×1 at 0.2181 0.8049 0.1644; neighbours 1 B at 1.40 Å, 1 Li at 1.92 Å, 2 Fe at 1.98–2.13 Å
O ×1 at 0.0979 0.8356 0.5957; neighbours 1 B at 1.39 Å, 2 Fe at 1.99–2.27 Å, 1 Li at 2.01 Å
O ×1 at 0.5819 0.6798 0.0687; neighbours 1 B at 1.36 Å, 2 Fe at 1.91–2.06 Å
O ×1 at 0.7807 0.5358 0.3566; neighbours 1 B at 1.34 Å, 1 Fe at 1.82 Å
O ×1 at 0.4175 0.6802 0.4365; neighbours 1 B at 1.39 Å, 2 Fe at 1.95–1.99 Å
O ×1 at 0.2870 0.7006 0.8284; neighbours 1 B at 1.39 Å, 1 Li at 1.96 Å, 2 Fe at 2.07 Å
O ×1 at 0.8105 0.4519 0.8713; neighbours 1 B at 1.34 Å, 1 Li at 1.87 Å, 1 Fe at 1.92 Å
O ×1 at 0.2010 0.5403 0.1165; neighbours 1 B at 1.36 Å, 1 Fe at 1.85 Å
O ×1 at 0.6948 0.3004 0.1568; neighbours 1 B at 1.39 Å, 2 Fe at 1.99–2.08 Å
O ×1 at 0.5721 0.3118 0.5490; neighbours 1 B at 1.37 Å, 2 Fe at 1.98 Å
O ×1 at 0.2536 0.4661 0.6600; neighbours 1 B at 1.35 Å, 1 Fe at 1.88 Å, 1 Li at 1.96 Å
O ×1 at 0.4057 0.3285 0.9205; neighbours 1 B at 1.40 Å, 1 Li at 2.03 Å, 2 Fe at 2.05–2.07 Å
O ×1 at 0.9096 0.1721 0.3915; neighbours 1 B at 1.39 Å, 2 Fe at 1.98–2.30 Å, 1 Li at 2.05 Å
O ×1 at 0.7716 0.1905 0.8332; neighbours 1 B at 1.39 Å, 1 Li at 1.88 Å, 2 Fe at 2.01–2.20 Å
O ×1 at 0.2978 0.2963 0.3172; neighbours 1 B at 1.39 Å, 2 Fe at 1.99–2.04 Å
O ×1 at 0.2148 0.1983 0.6596; neighbours 1 B at 1.40 Å, 1 Li at 1.95 Å, 2 Fe at 1.96–2.18 Å
O ×1 at 0.7006 0.0324 0.1367; neighbours 1 B at 1.36 Å, 2 Li at 1.93–2.01 Å, 1 Fe at 2.06 Å
O ×1 at 0.0876 0.1728 0.0878; neighbours 1 B at 1.40 Å, 2 Fe at 1.98–2.21 Å, 1 Li at 2.08 Å
O ×1 at 0.3108 0.0362 0.3871; neighbours 1 B at 1.36 Å, 2 Li at 1.89–1.99 Å, 1 Fe at 2.04 Å
Volume 460.1 Å³ per formula unit, formation energy −2279 kcal/mol

Li2FeB2O6
Space group R-3 (No. 148), 33 atoms in the conventional cell
Cell: a = 4.591 Å, c = 14.723 Å
Li ×6 at 0.6667 0.3333 0.1411; neighbours 6 O at 1.98–2.27 Å
Fe ×3 at 0.0000 0.0000 0.0000; neighbours 6 O at 1.88 Å
B ×6 at 0.3333 0.6667 0.0716; neighbours 3 O at 1.38 Å
O ×18 at 0.6490 0.9471 0.0766; neighbours 1 B at 1.38 Å, 1 Fe at 1.88 Å, 2 Li at 1.98–2.27 Å
Volume 89.6 Å³ per formula unit, formation energy −563 kcal/mol